## Mixtures of solids and their lowest-energy products at 0 K (calculated, machine-learned potential)

BaBr2 + PdBr2: no products of lower energy found
2 Sb2S3 + 3 SrS -> Sr3Sb4S9   -12 ± 8 kcal/mol
2 TbCl3 + 3 Eu -> 2 Tb + 3 EuCl2   -108 ± 5 kcal/mol
PbF4 + 2 Fe -> Pb + 2 FeF2   -126 ± 3 kcal/mol